## Relaxed crystal structures (calculated, ±0.03 eV/atom)

### Rb2MgNi2W2O6F6
Space group P1 (No. 1), 19 atoms in the conventional cell
Cell: a = 7.233 Å, b = 7.250 Å, c = 7.371 Å, α = 62.21 °, β = 62.72 °, γ = 87.23 °
Rb ×1 at 0.3012 0.5622 0.9215
Rb ×1 at 0.5280 0.1546 0.4350
Mg ×1 at 0.7731 0.7411 0.9915
Ni ×1 at 0.9333 0.5071 0.5274
Ni ×1 at 0.5167 0.0680 0.9567
W ×1 at 0.0079 0.0383 0.9856
W ×1 at 0.0144 0.0336 0.4683
O ×1 at 0.0586 0.9324 0.7500
O ×1 at 0.0042 0.2965 0.4370
O ×1 at 0.7170 0.9805 0.0686
O ×1 at 0.9700 0.7538 0.5448
O ×1 at 0.2786 0.0187 0.9220
O ×1 at 0.9503 0.1282 0.2084
F ×1 at 0.0510 0.3461 0.7650
F ×1 at 0.5403 0.5375 0.1378
F ×1 at 0.3226 0.1119 0.2294
F ×1 at 0.6915 0.9418 0.7366
F ×1 at 0.6277 0.3717 0.7278
F ×1 at 0.9189 0.6991 0.2043
Volume 297.1 Å³ per formula unit, formation energy -2.270 eV/atom

---

### Cd2Ni6PbTe3O18
Space group P6_3/m (No. 176), 60 atoms in the conventional cell
Cell: a = 9.321 Å, c = 8.871 Å
Cd ×4 at 0.6667 0.3333 0.9357
Ni ×12 at 0.0088 0.6503 0.0887
Te ×6 at 0.6405 0.9768 0.7500
Pb ×2 at 0.0000 0.0000 0.0000
O ×12 at 0.8984 0.6949 0.9079
O ×12 at 0.8761 0.3936 0.0898
O ×6 at 0.5795 0.4511 0.7500
O ×6 at 0.7071 0.8150 0.7500
Volume 333.7 Å³ per formula unit, formation energy -1.310 eV/atom

---

### La3BSi2O10
Space group Pbca (No. 61), 128 atoms in the conventional cell
Cell: a = 7.238 Å, b = 23.286 Å, c = 9.900 Å
La ×8 at 0.1416 0.5720 0.9907
La ×8 at 0.6736 0.6632 0.8653
La ×8 at 0.0919 0.3178 0.7677
Si ×8 at 0.1831 0.7209 0.9387
Si ×8 at 0.1466 0.9216 0.8758
B ×8 at 0.6514 0.0277 0.7544
O ×8 at 0.9686 0.8996 0.9591
O ×8 at 0.3263 0.8948 0.9506
O ×8 at 0.1314 0.7876 0.9029
O ×8 at 0.7015 0.7788 0.8971
O ×8 at 0.0345 0.6730 0.8918
O ×8 at 0.9264 0.5083 0.8686
O ×8 at 0.1627 0.9919 0.8618
O ×8 at 0.3669 0.7103 0.8472
O ×8 at 0.6503 0.8909 0.7727
O ×8 at 0.2767 0.5813 0.7626
Volume 208.6 Å³ per formula unit, formation energy -3.556 eV/atom